## Relaxed crystal structures (computed, from a machine-learned potential, ±0.03 eV/atom)

EuSbO4
Space group P2_1/c (No. 14), 24 atoms in the conventional cell
Cell: a = 7.580 Å, b = 5.397 Å, c = 7.524 Å, β = 99.54 °
Eu ×4 at 0.6476 0.2266 0.8955; neighbours 8 O at 2.25–2.83 Å
Sb ×4 at 0.1629 0.2312 0.8039; neighbours 6 O at 1.94–2.01 Å
O ×4 at 0.1673 0.3681 0.5577; neighbours 2 Sb at 1.98–2.00 Å, 1 Eu at 2.38 Å
O ×4 at 0.6731 0.0023 0.6262; neighbours 1 Sb at 1.94 Å, 3 Eu at 2.25–2.83 Å
O ×4 at 0.3818 0.4786 0.3275; neighbours 1 Sb at 1.99 Å, 3 Eu at 2.28–2.52 Å
O ×4 at 0.9372 0.4097 0.8030; neighbours 2 Sb at 1.96–2.01 Å, 1 Eu at 2.60 Å
Volume 75.9 Å³ per formula unit, formation energy -2.518 eV/atom

SrEuSnSbO6
Space group F-43m (No. 216), 40 atoms in the conventional cell
Cell: a = 8.194 Å
Sr ×4 at 0.2500 0.2500 0.7500; neighbours 12 O at 2.90 Å
Eu ×4 at 0.7500 0.2500 0.7500; neighbours 12 O at 2.90 Å
Sn ×4 at 0.0000 0.0000 0.0000; neighbours 6 O at 2.06 Å
Sb ×4 at 0.0000 0.0000 0.5000; neighbours 6 O at 2.03 Å
O ×24 at 0.7482 0.5000 0.5000; neighbours 1 Sb at 2.03 Å, 1 Sn at 2.06 Å, 2 Sr at 2.90 Å, 2 Eu at 2.90 Å
Volume 137.5 Å³ per formula unit, formation energy -2.344 eV/atom
Same arrangement of atoms: BaCaMnWO6, BaLaFeTiO6, BaCaGdNbO6, SrCaPrSbO6